Polymorphs of SrCa (calculated, from a machine-learned potential, ±7 meV/atom)

A) P4/mmm, 96.8 Å³ per formula unit, relative energy 0 meV/atom
   Sr: 8 Ca at 4.09 Å, 4 Sr at 4.10 Å
   Ca: 8 Sr at 4.09 Å, 4 Ca at 4.10 Å

B) R-3m, 97.1 Å³ per formula unit, relative energy 12 meV/atom
   Sr: 6 Ca at 4.09 Å, 6 Sr at 4.10 Å
   Ca: 6 Sr at 4.09 Å, 6 Ca at 4.10 Å

C) P4/mmm, 96.6 Å³ per formula unit, relative energy 0 meV/atom
   Sr: 8 Ca at 4.09 Å, 4 Sr at 4.09 Å
   Ca: 8 Sr at 4.09 Å, 4 Ca at 4.09 Å

Polymorphs of SrCa3Mn4O11 (±12 kJ/mol)

a) Pmma, 213.2 Å³ per formula unit, energy above the lowest 25.1 kJ/mol; a = 7.637 Å, b = 7.471 Å, c = 7.474 Å
   Sr: 10 O at 2.46–2.84 Å
   Ca: 10 to 12 O at 2.39–2.99 Å
   Mn: 5 to 6 O at 1.84–1.94 Å
   O: 2 Mn at 1.84–1.94 Å, 2 to 4 Ca at 2.39–2.99 Å, 0 to 2 Sr at 2.46–2.84 Å

b) P1, 218.5 Å³ per formula unit, energy above the lowest 0.0 kJ/mol; a = 5.354 Å, b = 10.674 Å, c = 15.296 Å, α = 90.3 °, β = 90.0 °, γ = 90.6 °
   Sr: 8 to 10 O at 2.37–3.35 Å
   Ca: 7 to 12 O at 2.28–3.13 Å
   Mn: 4 to 6 O at 1.79–2.43 Å
   O: 2 Mn at 1.79–2.43 Å, 0 to 4 Ca at 2.28–3.13 Å, 0 to 3 Sr at 2.37–3.35 Å

Polymorphs of SrCa7Mn5Ti3O23 (±7 meV/atom)

1) P1, 434.6 Å³ per formula unit, relative energy 10 meV/atom; a = 7.533 Å, b = 7.583 Å, c = 7.608 Å, α = 90.1 °, β = 90.3 °, γ = 90.1 °
   Sr: 11 O at 2.45–3.18 Å
   Ca: 9 to 12 O at 2.26–3.14 Å
   Ti: 5 to 6 O at 1.81–2.05 Å
   Mn: 6 O at 1.85–2.31 Å
   O: 0 to 2 Ti at 1.81–2.05 Å, 2 to 4 Ca at 2.26–3.14 Å, 0 to 2 Mn at 1.85–2.31 Å, 0 to 1 Sr at 2.45–3.18 Å
2) P1, 436.3 Å³ per formula unit, relative energy 0 meV/atom; a = 10.707 Å, b = 10.715 Å, c = 15.213 Å, α = 90.0 °, β = 89.9 °, γ = 89.6 °
   Sr: 8 to 12 O at 2.35–3.19 Å
   Ca: 8 to 12 O at 2.26–3.15 Å
   Ti: 4 to 6 O at 1.76–2.31 Å
   Mn: 4 to 6 O at 1.81–2.23 Å
   O: 0 to 2 Ti at 1.76–2.31 Å, 0 to 4 Ca at 2.26–3.15 Å, 0 to 3 Sr at 2.35–3.19 Å, 0 to 2 Mn at 1.81–2.23 Å

Polymorphs of SrCa7Mn6Al2O20

1) P1, 432.7 Å³ per formula unit, relative energy 0 meV/atom; a = 7.520 Å, b = 7.573 Å, c = 7.597 Å, α = 89.8 °, β = 90.0 °, γ = 89.9 °
   Sr: 12 O at 2.63–3.17 Å
   Ca: 8 to 10 O at 2.26–3.14 Å
   Mn: 5 to 6 O at 1.85–2.41 Å
   Al: 4 O at 1.73 Å
   O: 0 to 2 Mn at 1.85–2.41 Å, 2 to 4 Ca at 2.26–3.14 Å, 0 to 1 Sr at 2.63–3.17 Å, 0 to 2 Al at 1.73 Å

2) P1, 430.4 Å³ per formula unit, relative energy 24 meV/atom; a = 10.608 Å, b = 10.626 Å, c = 15.275 Å, α = 90.4 °, β = 90.0 °, γ = 90.8 °
   Sr: 8 to 11 O at 2.44–3.08 Å
   Ca: 7 to 11 O at 2.26–3.14 Å
   Mn: 4 to 6 O at 1.81–2.32 Å
   Al: 4 to 6 O at 1.72–2.14 Å
   O: 0 to 2 Al at 1.72–2.14 Å, 1 to 4 Ca at 2.26–3.14 Å, 0 to 3 Sr at 2.44–3.08 Å, 0 to 2 Mn at 1.81–2.32 Å

Polymorphs of SrCa7Mn6Al2O21 (±20 kJ/mol)

a) P1, 430.5 Å³ per formula unit, relative energy 0.0 kJ/mol; a = 10.678 Å, b = 10.699 Å, c = 15.075 Å, α = 90.0 °, β = 90.1 °, γ = 90.3 °
   Sr: 8 to 9 O at 2.40–3.31 Å
   Ca: 8 to 11 O at 2.25–3.15 Å
   Mn: 4 to 6 O at 1.79–2.67 Å
   Al: 4 to 6 O at 1.70–2.17 Å
   O: 0 to 2 Mn at 1.79–2.67 Å, 1 to 4 Ca at 2.25–3.15 Å, 0 to 2 Al at 1.70–2.17 Å, 0 to 2 Sr at 2.40–3.31 Å

b) C2, 440.4 Å³ per formula unit, relative energy 177.3 kJ/mol; a = 10.260 Å, b = 10.094 Å, c = 8.506 Å, β = 90.4 °
   Sr: 9 O at 2.46–2.90 Å
   Ca: 6 to 9 O at 2.24–3.14 Å
   Mn: 5 to 6 O at 1.79–2.34 Å
   Al: 4 O at 1.76–1.80 Å
   O: 1 to 2 Mn at 1.79–2.34 Å, 1 to 4 Ca at 2.24–3.14 Å, 0 to 1 Sr at 2.46–2.90 Å, 0 to 1 Al at 1.76–1.80 Å

Polymorphs of SrCa7Mn6Al2O22 (±6 kcal/mol)

A) P1, 420.2 Å³ per formula unit, relative energy 0.0 kcal/mol; a = 10.607 Å, b = 10.610 Å, c = 14.938 Å, α = 89.8 °, β = 89.7 °, γ = 89.4 °
   Sr: 7 to 11 O at 2.38–3.13 Å
   Ca: 9 to 12 O at 2.26–3.15 Å
   Mn: 5 to 6 O at 1.81–2.45 Å
   Al: 4 to 6 O at 1.71–1.97 Å
   O: 0 to 2 Mn at 1.81–2.45 Å, 1 to 4 Ca at 2.26–3.15 Å, 0 to 2 Al at 1.71–1.97 Å, 0 to 3 Sr at 2.38–3.13 Å
B) P1, 419.8 Å³ per formula unit, relative energy 3.9 kcal/mol; a = 7.470 Å, b = 7.484 Å, c = 7.509 Å, α = 90.4 °, β = 90.2 °, γ = 90.2 °
   Sr: 12 O at 2.50–3.30 Å
   Ca: 9 to 11 O at 2.26–3.09 Å
   Mn: 5 to 6 O at 1.84–1.99 Å
   Al: 4 to 5 O at 1.71–1.89 Å
   O: 0 to 2 Mn at 1.84–1.99 Å, 2 to 4 Ca at 2.26–3.09 Å, 0 to 1 Sr at 2.50–3.30 Å, 0 to 2 Al at 1.71–1.89 Å